Crystal structures of SrZnO5 (calculated, from a machine-learned potential, ±7 meV/atom)

a) Cm, 93.8 Å³ per formula unit, energy above the lowest 90 meV/atom; a = 12.134 Å, b = 4.942 Å, c = 3.244 Å, β = 105.4 °
   Sr (0.645, 0.500, 0.868): 8 O at 2.53–2.80 Å
   Zn (0.904, 0.500, 0.128): 4 O at 1.95–2.02 Å
   O (0.064, 0.345, 0.286): 1 O at 1.53 Å, 1 Zn at 2.02 Å, 2 Sr at 2.53 Å
   O (0.855, 0.000, 0.160): 1 O at 1.20 Å
   O (0.811, 0.500, 0.537): 2 Zn at 1.95 Å, 2 Sr at 2.53 Å
   O (0.757, 0.000, 0.950): 1 O at 1.20 Å, 2 Sr at 2.80 Å

b) C2, 90.6 Å³ per formula unit, energy above the lowest 0 meV/atom; a = 10.512 Å, b = 4.795 Å, c = 8.668 Å, β = 123.9 °
   Sr (0.129, 0.502, 0.270): 11 O at 2.46–3.13 Å
   Zn (0.153, 0.058, 0.974): 3 O at 1.90–1.97 Å
   O (0.383, 0.119, 0.352): 1 O at 1.23 Å, 2 Sr at 2.98–3.09 Å
   O (0.619, 0.863, 0.647): 1 O at 1.23 Å, 2 Sr at 2.91–3.13 Å
   O (0.871, 0.003, 0.622): 1 O at 1.51 Å, 3 Sr at 2.57–2.67 Å
   O (0.836, 0.463, 0.991): 2 Zn at 1.90–1.96 Å, 2 Sr at 2.49–2.65 Å
   O (0.930, 0.994, 0.826): 1 O at 1.51 Å, 1 Zn at 1.97 Å, 2 Sr at 2.46–2.54 Å

c) P1, 113.3 Å³ per formula unit, energy above the lowest 117 meV/atom; a = 3.846 Å, b = 5.351 Å, c = 6.051 Å, α = 65.8 °, β = 89.6 °, γ = 85.9 °
   Sr (0.906, 0.106, 0.043): 7 O at 2.29–3.22 Å
   Zn (0.414, 0.825, 0.599): 3 O at 1.83–1.98 Å
   O (0.416, 0.985, 0.269): 1 Zn at 1.83 Å, 2 Sr at 2.29 Å
   O (0.978, 0.869, 0.761): 1 O at 1.52 Å, 1 Zn at 1.98 Å, 1 Sr at 2.51 Å
   O (0.003, 0.461, 0.351): 1 O at 1.20 Å, 2 Sr at 3.18–3.20 Å
   O (0.789, 0.610, 0.823): 1 O at 1.52 Å, 1 Zn at 1.94 Å, 1 Sr at 2.48 Å
   O (0.222, 0.388, 0.511): 1 O at 1.20 Å, 1 Sr at 3.22 Å

* * *

Crystal structures of SrMg14ZnO16 (±5 kcal/mol)

1) Pmmm, 314.4 Å³ per formula unit, energy above the lowest 0.0 kcal/mol; a = 4.330 Å, b = 8.492 Å, c = 8.549 Å
   Sr: 6 O at 2.17–2.32 Å
   Mg: 6 O at 1.95–2.22 Å
   Zn: 6 O at 1.94–2.22 Å
   O: 4 to 6 Mg at 1.95–2.22 Å, 0 to 2 Zn at 1.94–2.22 Å, 0 to 2 Sr at 2.17–2.32 Å

2) P4/mmm, 313.9 Å³ per formula unit, energy above the lowest 0.7 kcal/mol; a = 8.520 Å, c = 4.324 Å
   Sr: 6 O at 2.16–2.31 Å
   Mg: 6 O at 1.95–2.21 Å
   Zn: 6 O at 2.11–2.16 Å
   O: 4 to 6 Mg at 1.95–2.21 Å, 0 to 2 Zn at 2.11–2.16 Å, 0 to 2 Sr at 2.16–2.31 Å

* * *

Crystal structures of SrZn2N2 (±0.8 kcal/mol)

a) I4/mcm, 77.2 Å³ per formula unit, energy above the lowest 22.4 kcal/mol; a = 6.576 Å, c = 7.142 Å
   Sr (0.000, 0.000, 0.750): 8 N at 3.03 Å
   Zn (0.869, 0.369, 0.000): 3 N at 1.88–1.98 Å, 1 Zn at 2.43 Å
   N (0.333, 0.833, 0.000): 3 Zn at 1.88–1.98 Å, 4 Sr at 3.03 Å
b) C2/m, 67.8 Å³ per formula unit, energy above the lowest 4.6 kcal/mol; a = 6.304 Å, b = 10.302 Å, c = 6.261 Å, β = 90.3 °
   Sr (0.000, 0.675, 0.500): 6 N at 2.69–2.79 Å
   Sr (0.000, 0.500, 0.000): 6 N at 2.60–2.87 Å
   Zn (0.142, 0.163, 0.862): 4 N at 2.06–2.16 Å
   Zn (0.371, 0.500, 0.651): 4 N at 2.02–2.31 Å
   N (0.304, 0.333, 0.802): 4 Zn at 2.02–2.16 Å, 3 Sr at 2.69–2.87 Å
   N (0.737, 0.500, 0.678): 4 Zn at 2.13–2.31 Å, 3 Sr at 2.60–2.70 Å
c) P-3m1, 67.1 Å³ per formula unit, energy above the lowest 0.0 kcal/mol; a = 3.533 Å, c = 6.209 Å
   Sr (0.000, 0.000, 0.500): 6 N at 2.66 Å
   Zn (0.667, 0.333, 0.129): 4 N at 2.13–2.21 Å
   N (0.667, 0.333, 0.774): 4 Zn at 2.13–2.21 Å, 3 Sr at 2.66 Å

* * *

Crystal structures of SrCaZn2 (±0.6 kcal/mol)

1) Amm2, 116.0 Å³ per formula unit, relative energy 0.0 kcal/mol; a = 4.458 Å, b = 4.383 Å, c = 11.878 Å
   Sr (0.500, 0.000, 0.476): 7 Zn at 3.31–3.40 Å, 6 Ca at 4.00–4.11 Å, 4 Sr at 4.38–4.46 Å
   Ca (0.000, 0.500, 0.266): 7 Zn at 3.22–3.58 Å, 6 Sr at 4.00–4.11 Å, 2 Ca at 4.38 Å
   Zn (0.000, 0.500, 0.568): 2 Zn at 2.66 Å, 3 Ca at 3.22–3.58 Å, 4 Sr at 3.31 Å
   Zn (0.500, 0.000, 0.190): 2 Zn at 2.66 Å, 4 Ca at 3.25 Å, 3 Sr at 3.36–3.40 Å
2) Pmc2_1, 116.8 Å³ per formula unit, relative energy 0.1 kcal/mol; a = 4.429 Å, b = 6.289 Å, c = 8.388 Å
   Sr (0.000, 0.369, 0.324): 7 Zn at 3.32–3.38 Å, 6 Ca at 4.01–4.04 Å, 4 Sr at 4.43–4.51 Å
   Ca (0.500, 0.130, 0.680): 7 Zn at 3.22–3.54 Å, 6 Sr at 4.01–4.04 Å
   Zn (0.500, 0.654, 0.528): 2 Zn at 2.63 Å, 3 Ca at 3.22–3.54 Å, 4 Sr at 3.32 Å
   Zn (0.000, 0.867, 0.469): 2 Zn at 2.63 Å, 4 Ca at 3.28 Å, 3 Sr at 3.33–3.38 Å